# Crystal structures (computed, machine-learned potential, ±5 kJ/mol per atom)

### PbAs2O6
Space group P-31m (No. 162), 9 atoms in the conventional cell
Cell: a = 4.854 Å, c = 5.482 Å
As ×2 at 0.6667 0.3333 0.5000; neighbours 6 O at 1.83 Å, 3 As at 2.80 Å
Pb ×1 at 0.0000 0.0000 0.0000; neighbours 6 O at 2.53 Å
O ×6 at 0.3835 0.3835 0.6874; neighbours 2 As at 1.83 Å, 1 Pb at 2.53 Å
Volume 111.9 Å³ per formula unit, formation energy -1279 kJ/mol
Same arrangement of atoms: SrAs2O6

### HfFeGe2
Space group Pbam (No. 55), 48 atoms in the conventional cell
Cell: a = 9.081 Å, b = 10.077 Å, c = 7.893 Å
Hf ×8 at 0.8255 0.5497 0.2443; neighbours 8 Ge at 2.70–2.91 Å, 4 Fe at 2.99–3.09 Å, 5 Hf at 3.32–4.04 Å
Hf ×4 at 0.8348 0.8208 0.0000; neighbours 7 Ge at 2.72–2.90 Å, 6 Fe at 3.05–3.13 Å, 4 Hf at 3.34 Å
Fe ×8 at 0.5885 0.7553 0.2499; neighbours 6 Ge at 2.38–2.54 Å, 1 Fe at 2.69 Å, 5 Hf at 2.99–3.13 Å
Fe ×4 at 0.0000 0.0000 0.2460; neighbours 6 Ge at 2.46–2.51 Å, 2 Fe at 2.69 Å, 4 Hf at 3.00–3.05 Å
Ge ×8 at 0.8384 0.8200 0.3446; neighbours 1 Ge at 2.45 Å, 3 Fe at 2.46–2.51 Å, 3 Hf at 2.72–2.86 Å
Ge ×4 at 0.5400 0.8811 0.0000; neighbours 2 Fe at 2.39 Å, 1 Ge at 2.50 Å, 6 Hf at 2.75–2.85 Å
Ge ×4 at 0.5434 0.8799 0.5000; neighbours 2 Fe at 2.38 Å, 1 Ge at 2.55 Å, 4 Hf at 2.90 Å
Ge ×4 at 0.6268 0.6031 0.0000; neighbours 4 Fe at 2.48–2.52 Å, 5 Hf at 2.70–2.90 Å
Ge ×4 at 0.6233 0.5999 0.5000; neighbours 4 Fe at 2.51–2.54 Å, 2 Hf at 2.78 Å
Volume 60.2 Å³ per formula unit, formation energy -200 kJ/mol

### Bi2TiO5
Space group P2_1/m (No. 11), 16 atoms in the conventional cell
Cell: a = 3.973 Å, b = 9.886 Å, c = 5.484 Å, β = 90.11 °
Ti ×2 at 0.7046 0.7500 0.7456; neighbours 6 O at 1.75–2.23 Å
Bi ×4 at 0.7676 0.0762 0.7487; neighbours 6 O at 2.19–2.56 Å
O ×4 at 0.7591 0.6010 0.9867; neighbours 1 Ti at 1.99 Å, 3 Bi at 2.19–2.56 Å
O ×4 at 0.2423 0.0989 0.4969; neighbours 1 Ti at 2.01 Å, 3 Bi at 2.19–2.51 Å
O ×2 at 0.7351 0.2500 0.2609; neighbours 2 Ti at 1.75–2.23 Å
Volume 107.7 Å³ per formula unit, formation energy -1522 kJ/mol

---

# Crystal structures (±0.05 eV per atom)

### Mg14ZnGa
Space group P-6m2 (No. 187), 16 atoms in the conventional cell
Cell: a = 6.260 Å, c = 10.141 Å
Mg ×3; neighbours 10 Mg at 3.11–3.14 Å, 2 Zn at 3.13 Å
Mg ×3; neighbours 10 Mg at 3.11–3.14 Å, 2 Ga at 3.13 Å
Mg ×6; neighbours 10 Mg at 3.08–3.18 Å, 1 Zn at 3.09 Å, 1 Ga at 3.11 Å
Mg ×2; neighbours 12 Mg at 3.11–3.13 Å
Zn ×1; neighbours 12 Mg at 3.09–3.13 Å
Ga ×1; neighbours 12 Mg at 3.11–3.13 Å
Volume 344.1 Å³ per formula unit, formation energy -0.15 eV per formula unit

### Li2Ni2MnO6
Space group C2 (No. 5), 22 atoms in the conventional cell
Cell: a = 12.491 Å, b = 2.879 Å, c = 5.809 Å, β = 105.81 °
Li ×4; neighbours 6 O at 1.99–2.31 Å
Mn ×2; neighbours 6 O at 1.88–1.91 Å
Ni ×4; neighbours 6 O at 1.86–2.11 Å
O ×4; neighbours 1 Mn at 1.88 Å, 2 Ni at 1.91–2.11 Å, 3 Li at 2.08–2.31 Å
O ×4; neighbours 2 Mn at 1.91 Å, 1 Ni at 1.91 Å, 1 Li at 2.05 Å
O ×4; neighbours 3 Ni at 1.86–2.06 Å, 2 Li at 1.99–2.10 Å
Volume 100.5 Å³ per formula unit, formation energy -17.99 eV per formula unit

### LiCrH3B3O9
Space group Pbcn (No. 60), 136 atoms in the conventional cell
Cell: a = 11.337 Å, b = 8.881 Å, c = 13.867 Å
Li ×4; neighbours 4 O at 1.95 Å
Li ×4; neighbours 4 O at 1.95–2.00 Å
Cr ×8; neighbours 4 O at 1.59–1.78 Å
B ×8; neighbours 3 O at 1.35–1.39 Å
B ×8; neighbours 3 O at 1.35–1.39 Å
B ×8; neighbours 4 O at 1.46–1.48 Å
H ×8; neighbours 1 O at 0.98 Å
H ×8; neighbours 1 O at 0.98 Å
H ×8; neighbours 1 O at 0.98 Å
O ×8; neighbours 1 H at 0.98 Å, 1 B at 1.37 Å, 1 Li at 2.00 Å
O ×8; neighbours 1 H at 0.98 Å, 1 B at 1.37 Å, 1 Li at 1.95 Å
O ×8; neighbours 1 Cr at 1.59 Å, 1 Li at 1.96 Å
O ×8; neighbours 2 B at 1.35–1.46 Å
O ×8; neighbours 2 B at 1.35–1.46 Å
O ×8; neighbours 1 H at 0.98 Å, 1 Cr at 1.78 Å, 1 Li at 1.95 Å
O ×8; neighbours 1 B at 1.48 Å, 1 Cr at 1.74 Å
O ×8; neighbours 1 B at 1.47 Å, 1 Cr at 1.73 Å
O ×8; neighbours 2 B at 1.39 Å
Volume 174.5 Å³ per formula unit, formation energy -34.80 eV per formula unit

### CoPb3
Space group P2_1/m (No. 11), 8 atoms in the conventional cell
Cell: a = 6.681 Å, b = 3.407 Å, c = 8.524 Å, β = 99.82 °
Co ×2; neighbours 8 Pb at 2.72–3.25 Å, 2 Co at 3.41 Å
Pb ×2; neighbours 2 Co at 2.74 Å, 8 Pb at 3.24–3.45 Å
Pb ×2; neighbours 3 Co at 2.83 Å, 9 Pb at 3.24–3.59 Å
Pb ×2; neighbours 3 Co at 2.72–3.25 Å, 9 Pb at 3.25–3.59 Å
Volume 95.6 Å³ per formula unit, formation energy 0.96 eV per formula unit

### HfIrGe
Space group Pnma (No. 62), 12 atoms in the conventional cell
Cell: a = 6.482 Å, b = 4.001 Å, c = 7.501 Å
Hf ×4; neighbours 6 Ge at 2.79–3.65 Å, 6 Ir at 2.97–3.04 Å, 6 Hf at 3.38–4.00 Å
Ge ×4; neighbours 4 Ir at 2.48–2.53 Å, 6 Hf at 2.79–3.65 Å
Ir ×4; neighbours 4 Ge at 2.48–2.53 Å, 6 Hf at 2.97–3.04 Å, 2 Ir at 2.98 Å
Volume 48.6 Å³ per formula unit, formation energy -2.78 eV per formula unit

### CoV2P3O12
Space group P-1 (No. 2), 36 atoms in the conventional cell
Cell: a = 8.349 Å, b = 8.366 Å, c = 8.403 Å, α = 60.66 °, β = 60.92 °, γ = 60.94 °
V ×2; neighbours 6 O at 1.84–1.99 Å
V ×2; neighbours 6 O at 1.92–2.04 Å
Co ×1; neighbours 6 O at 2.11–2.13 Å
Co ×1; neighbours 6 O at 2.15–2.18 Å
P ×2; neighbours 4 O at 1.50–1.55 Å
P ×2; neighbours 4 O at 1.50–1.55 Å
P ×2; neighbours 4 O at 1.49–1.55 Å
O ×2; neighbours 1 P at 1.54 Å, 1 V at 1.85 Å
O ×2; neighbours 1 P at 1.54 Å, 1 V at 1.84 Å
O ×2; neighbours 1 P at 1.54 Å, 1 V at 1.84 Å
O ×2; neighbours 1 P at 1.53 Å, 1 V at 2.04 Å, 1 Co at 2.11 Å
O ×2; neighbours 1 P at 1.50 Å, 1 V at 1.92 Å
O ×2; neighbours 1 P at 1.55 Å, 1 V at 1.99 Å, 1 Co at 2.15 Å
O ×2; neighbours 1 P at 1.53 Å, 1 V at 2.02 Å, 1 Co at 2.13 Å
O ×2; neighbours 1 P at 1.55 Å, 1 V at 1.98 Å, 1 Co at 2.18 Å
O ×2; neighbours 1 P at 1.49 Å, 1 V at 1.95 Å
O ×2; neighbours 1 P at 1.55 Å, 1 V at 1.98 Å, 1 Co at 2.16 Å
O ×2; neighbours 1 P at 1.54 Å, 1 V at 2.00 Å, 1 Co at 2.13 Å
O ×2; neighbours 1 P at 1.50 Å, 1 V at 1.92 Å
Volume 211.4 Å³ per formula unit, formation energy -43.45 eV per formula unit

### K2NaVF6
Space group Fm-3m (No. 225), 40 atoms in the conventional cell
Cell: a = 8.254 Å
K ×8; neighbours 12 F at 2.92 Å
Na ×4; neighbours 6 F at 2.20 Å
V ×4; neighbours 6 F at 1.93 Å
F ×24; neighbours 1 V at 1.93 Å, 1 Na at 2.20 Å, 4 K at 2.92 Å
Volume 140.6 Å³ per formula unit, formation energy -31.88 eV per formula unit

### Cr3N4
Space group Fd-3m (No. 227), 56 atoms in the conventional cell
Cell: a = 8.136 Å
Cr ×8; neighbours 4 N at 1.79 Å
Cr ×16; neighbours 6 N at 2.02 Å
N ×32; neighbours 4 Cr at 1.79–2.02 Å
Volume 67.3 Å³ per formula unit, formation energy -1.50 eV per formula unit